Relaxed crystal structures (calculated, ±1.2 kcal/mol per atom)

RbSi
Space group P-43n (No. 218), 64 atoms in the conventional cell
Cell: a = 12.912 Å
Rb ×24 at 0.0644 0.3356 0.1415; neighbours 6 Si at 3.42–3.71 Å, 9 Rb at 3.71–4.73 Å
Rb ×8 at 0.8325 0.8325 0.8325; neighbours 6 Si at 3.54–3.72 Å, 9 Rb at 3.71–4.73 Å
Si ×24 at 0.5613 0.9283 0.8155; neighbours 3 Si at 2.41–2.44 Å, 6 Rb at 3.42–3.72 Å
Si ×8 at 0.0663 0.0663 0.0663; neighbours 3 Si at 2.42 Å, 6 Rb at 3.54–3.61 Å
Volume 67.3 Å³ per formula unit, formation energy -3 kcal/mol
Same arrangement of atoms: KSi, CsSn, RbGe, KGe

Eu2HgSn
Space group Fm-3m (No. 225), 16 atoms in the conventional cell
Cell: a = 7.828 Å
Eu ×8 at 0.2500 0.7500 0.2500; neighbours 4 Hg at 3.39 Å, 4 Sn at 3.39 Å, 6 Eu at 3.91 Å
Sn ×4 at 0.5000 0.5000 0.5000; neighbours 8 Eu at 3.39 Å
Hg ×4 at 0.0000 0.0000 0.0000; neighbours 8 Eu at 3.39 Å
Volume 119.9 Å³ per formula unit, formation energy -71 kcal/mol
Same arrangement of atoms: Ac2HgSn, LiCa2Ga, Ac2ZnIn, Ca2AgPb

Cu6FeGeS8
Space group F-43m (No. 216), 64 atoms in the conventional cell
Cell: a = 10.437 Å
Fe ×4 at 0.0000 0.5000 0.5000; neighbours 4 S at 2.22 Å
Cu ×24 at 0.7500 0.5041 0.2500; neighbours 4 S at 2.25–2.29 Å
Ge ×4 at 0.0000 0.0000 0.5000; neighbours 4 S at 2.24 Å
S ×16 at 0.8770 0.8770 0.1230; neighbours 1 Fe at 2.22 Å, 3 Cu at 2.25 Å
S ×16 at 0.8763 0.8763 0.6237; neighbours 1 Ge at 2.24 Å, 3 Cu at 2.29 Å
Volume 284.2 Å³ per formula unit, formation energy -143 kcal/mol

Relaxed crystal structure (±0.03 eV per atom)

V2O3F3
Space group P1 (No. 1), 24 atoms in the conventional cell
Cell: a = 5.126 Å, b = 5.132 Å, c = 12.981 Å, α = 89.49 °, β = 89.39 °, γ = 60.16 °
V ×1 at 0.9742 0.0183 0.4939; neighbours 3 O at 1.61–2.00 Å, 3 F at 1.90–2.05 Å
V ×1 at 0.9667 0.0053 0.0027; neighbours 3 O at 1.64–2.03 Å, 3 F at 1.93–1.95 Å
V ×1 at 0.3571 0.3466 0.8318; neighbours 3 O at 1.62–1.97 Å, 3 F at 1.91–2.08 Å
V ×1 at 0.6903 0.6952 0.6673; neighbours 3 O at 1.64–2.19 Å, 3 F at 1.88–2.01 Å
V ×1 at 0.2805 0.3648 0.3327; neighbours 3 O at 1.62–2.21 Å, 3 F at 1.89–2.03 Å
V ×1 at 0.6321 0.6758 0.1588; neighbours 3 O at 1.62–2.15 Å, 3 F at 1.91–1.93 Å
O ×1 at 0.5689 0.9800 0.7475; neighbours 2 V at 1.65–1.97 Å
O ×1 at 0.6977 0.0882 0.4198; neighbours 2 V at 1.61–2.21 Å
O ×1 at 0.6456 0.2505 0.9102; neighbours 2 V at 1.66–1.92 Å
O ×1 at 0.0207 0.5699 0.2505; neighbours 2 V at 1.62–2.15 Å
O ×1 at 0.9141 0.7410 0.5877; neighbours 2 V at 1.64–2.00 Å
O ×1 at 0.4015 0.5566 0.7481; neighbours 2 V at 1.62–2.19 Å
O ×1 at 0.1072 0.2637 0.4180; neighbours 2 V at 1.65–1.96 Å
O ×1 at 0.7728 0.9184 0.0831; neighbours 2 V at 1.64–1.97 Å
O ×1 at 0.3480 0.7601 0.0851; neighbours 2 V at 1.62–2.03 Å
F ×1 at 0.9833 0.4056 0.7548; neighbours 2 V at 1.88–2.05 Å
F ×1 at 0.9286 0.3411 0.0807; neighbours 2 V at 1.92 Å
F ×1 at 0.7575 0.3244 0.5929; neighbours 2 V at 1.90–2.01 Å
F ×1 at 0.4338 0.9934 0.2583; neighbours 2 V at 1.93 Å
F ×1 at 0.2334 0.0759 0.9145; neighbours 2 V at 1.94–2.08 Å
F ×1 at 0.6015 0.4005 0.2517; neighbours 2 V at 1.91–2.03 Å
F ×1 at 0.2763 0.6718 0.4128; neighbours 2 V at 1.89–1.98 Å
F ×1 at 0.0605 0.6631 0.9144; neighbours 2 V at 1.91–1.95 Å
F ×1 at 0.3476 0.8898 0.5826; neighbours 2 V at 1.89–2.05 Å
Volume 98.7 Å³ per formula unit, formation energy -21.30 eV per formula unit